# Relaxed crystal structures (computed, machine-learned potential, ±0.7 kcal/mol per atom)

### Li6MnSb3P6O24
Space group P1 (No. 1), 40 atoms in the conventional cell
Cell: a = 8.176 Å, b = 8.250 Å, c = 8.353 Å, α = 66.21 °, β = 67.71 °, γ = 67.72 °
Li ×1 at 0.9914 0.0197 0.0122; neighbours 6 O at 2.08–2.42 Å
Li ×1 at 0.2532 0.6075 0.8400; neighbours 4 O at 1.82–2.19 Å
Li ×1 at 0.5101 0.5039 0.4907; neighbours 6 O at 2.00–2.19 Å
Li ×1 at 0.7934 0.3525 0.1362; neighbours 4 O at 1.89–2.21 Å
Li ×1 at 0.3538 0.0891 0.8268; neighbours 5 O at 1.96–2.36 Å
Li ×1 at 0.1055 0.8208 0.3444; neighbours 4 O at 1.90–2.23 Å
Mn ×1 at 0.1641 0.1709 0.1628; neighbours 6 O at 2.07–2.29 Å
Sb ×1 at 0.8393 0.8531 0.8454; neighbours 6 O at 1.97–2.33 Å
Sb ×1 at 0.6639 0.6483 0.6404; neighbours 5 O at 2.03–2.31 Å
Sb ×1 at 0.3494 0.3511 0.3506; neighbours 4 O at 2.03–2.44 Å
P ×1 at 0.9213 0.5945 0.2544; neighbours 4 O at 1.51–1.56 Å
P ×1 at 0.5941 0.2583 0.9211; neighbours 4 O at 1.50–1.56 Å
P ×1 at 0.2536 0.9295 0.5852; neighbours 4 O at 1.51–1.57 Å
P ×1 at 0.7424 0.0641 0.4162; neighbours 4 O at 1.50–1.58 Å
P ×1 at 0.3993 0.7401 0.0649; neighbours 4 O at 1.49–1.58 Å
P ×1 at 0.0792 0.4152 0.7380; neighbours 4 O at 1.50–1.59 Å
O ×1 at 0.9300 0.4279 0.6672; neighbours 1 P at 1.50 Å, 1 Sb at 2.27 Å
O ×1 at 0.6667 0.9260 0.4139; neighbours 1 P at 1.50 Å, 1 Sb at 2.31 Å
O ×1 at 0.8842 0.7733 0.0948; neighbours 1 P at 1.56 Å, 1 Sb at 2.05 Å, 1 Li at 2.27 Å
O ×1 at 0.3719 0.6467 0.9604; neighbours 1 P at 1.49 Å, 1 Li at 1.82 Å
O ×1 at 0.7373 0.5862 0.4070; neighbours 1 P at 1.56 Å, 1 Li at 2.00 Å, 1 Sb at 2.03 Å
O ×1 at 0.9777 0.4282 0.1900; neighbours 1 P at 1.52 Å, 1 Li at 2.08 Å, 1 Mn at 2.13 Å
O ×1 at 0.7645 0.0940 0.8857; neighbours 1 P at 1.56 Å, 1 Sb at 1.97 Å, 1 Li at 2.24 Å
O ×1 at 0.5801 0.4099 0.7356; neighbours 1 P at 1.56 Å, 1 Sb at 2.08 Å, 1 Li at 2.09 Å
O ×1 at 0.3959 0.7371 0.5974; neighbours 1 P at 1.56 Å, 2 Li at 2.00–2.18 Å, 1 Sb at 2.15 Å
O ×1 at 0.7998 0.0067 0.5906; neighbours 1 P at 1.54 Å, 1 Sb at 2.07 Å
O ×1 at 0.9083 0.0905 0.2519; neighbours 1 P at 1.53 Å, 3 Li at 1.99–2.23 Å, 1 Mn at 2.20 Å
O ×1 at 0.5641 0.8250 0.9588; neighbours 1 P at 1.55 Å, 1 Sb at 2.15 Å, 1 Li at 2.36 Å
O ×1 at 0.4188 0.1991 0.9909; neighbours 1 P at 1.52 Å, 1 Mn at 2.07 Å, 1 Li at 2.21 Å
O ×1 at 0.0931 0.8948 0.7627; neighbours 1 P at 1.57 Å, 1 Sb at 2.04 Å, 2 Li at 2.19–2.42 Å
O ×1 at 0.1906 0.9875 0.4174; neighbours 1 P at 1.51 Å, 1 Mn at 2.09 Å, 1 Li at 2.11 Å
O ×1 at 0.6019 0.2598 0.4032; neighbours 1 P at 1.58 Å, 1 Sb at 2.07 Å, 2 Li at 2.19–2.21 Å
O ×1 at 0.4287 0.5968 0.2523; neighbours 1 P at 1.58 Å, 1 Li at 2.09 Å, 1 Sb at 2.11 Å
O ×1 at 0.2358 0.9044 0.0968; neighbours 1 P at 1.53 Å, 3 Li at 1.90–2.24 Å, 1 Mn at 2.29 Å
O ×1 at 0.0486 0.5827 0.7940; neighbours 1 P at 1.54 Å, 1 Li at 1.95 Å, 1 Sb at 2.33 Å
O ×1 at 0.2690 0.4111 0.5862; neighbours 1 P at 1.59 Å, 1 Sb at 2.03 Å, 1 Li at 2.14 Å
O ×1 at 0.6285 0.3239 0.0464; neighbours 1 P at 1.50 Å, 1 Li at 1.89 Å
O ×1 at 0.1044 0.2414 0.8986; neighbours 1 P at 1.53 Å, 2 Li at 1.96–2.08 Å, 1 Mn at 2.24 Å
O ×1 at 0.3245 0.0676 0.5988; neighbours 1 P at 1.52 Å, 1 Li at 2.09 Å, 1 Sb at 2.44 Å
O ×1 at 0.0615 0.6097 0.3211; neighbours 1 P at 1.51 Å, 1 Li at 2.00 Å
Volume 459.7 Å³ per formula unit, formation energy -2120 kcal/mol

---

### Li8Mn7SbP12O48
Space group P1 (No. 1), 76 atoms in the conventional cell
Cell: a = 8.284 Å, b = 8.472 Å, c = 12.057 Å, α = 88.84 °, β = 89.04 °, γ = 89.97 °
Li: neighbours 4 to 5 O at 1.81–2.43 Å
Mn: neighbours 6 O at 1.84–2.41 Å
Sb: neighbours 6 O at 1.90–1.97 Å
P: neighbours 4 O at 1.49–1.59 Å
O: neighbours 1 P at 1.49–1.59 Å, 0 to 1 Mn at 1.84–2.41 Å, 0 to 1 Li at 1.81–2.43 Å, 0 to 1 Sb at 1.90–1.97 Å
Volume 845.8 Å³ per formula unit, formation energy -4177 kcal/mol